Relaxed crystal structures (calculated, machine-learned potential, ±0.05 eV/atom)

MgGa2
Space group P-62m (No. 189), 6 atoms in the conventional cell
Cell: a = 5.228 Å, c = 4.751 Å
Mg ×2 at 0.6667 0.3333 0.0000; neighbours 9 Ga at 2.95–3.02 Å, 3 Mg at 3.02 Å
Ga ×3 at 0.0000 0.6698 0.5000; neighbours 8 Ga at 2.94–3.03 Å, 4 Mg at 2.95 Å
Ga ×1 at 0.0000 0.0000 0.0000; neighbours 6 Ga at 2.94 Å, 6 Mg at 3.02 Å
Volume 56.2 Å³ per formula unit, formation energy -0.045 eV/atom

---

Tc3Ru
Space group P6_3/mmc (No. 194), 8 atoms in the conventional cell
Cell: a = 5.461 Å, c = 4.332 Å
Tc ×6 at 0.1650 0.3300 0.2500; neighbours 8 Tc at 2.67–2.76 Å, 4 Ru at 2.69–2.73 Å
Ru ×2 at 0.3333 0.6667 0.7500; neighbours 12 Tc at 2.69–2.73 Å
Volume 55.9 Å³ per formula unit, formation energy -0.047 eV/atom

---

La7SmMn4Fe4O24
Space group P1 (No. 1), 40 atoms in the conventional cell
Cell: a = 7.744 Å, b = 7.847 Å, c = 7.874 Å, α = 90.55 °, β = 90.55 °, γ = 90.18 °
La ×1 at 0.7356 0.9985 0.5248; neighbours 12 O at 2.38–3.38 Å
La ×1 at 0.7259 0.0000 0.0161; neighbours 12 O at 2.42–3.30 Å
La ×1 at 0.2266 0.0016 0.5124; neighbours 11 O at 2.37–3.41 Å
La ×1 at 0.2344 0.9998 0.0192; neighbours 12 O at 2.40–3.34 Å
La ×1 at 0.7687 0.4983 0.9858; neighbours 12 O at 2.36–3.31 Å
La ×1 at 0.2773 0.5005 0.4855; neighbours 12 O at 2.43–3.32 Å
La ×1 at 0.2653 0.5013 0.9787; neighbours 12 O at 2.37–3.35 Å
Sm ×1 at 0.7693 0.5003 0.4696; neighbours 10 O at 2.34–3.24 Å
Mn ×1 at 0.5021 0.2511 0.2518; neighbours 6 O at 1.91–2.13 Å
Mn ×1 at 0.4997 0.2504 0.7495; neighbours 6 O at 1.90–2.15 Å
Mn ×1 at 0.5012 0.7494 0.2515; neighbours 6 O at 1.90–2.14 Å
Mn ×1 at 0.5017 0.7484 0.7498; neighbours 6 O at 1.92–2.14 Å
Fe ×1 at 0.0006 0.2509 0.2503; neighbours 6 O at 1.99–2.02 Å
Fe ×1 at 0.9974 0.2518 0.7482; neighbours 6 O at 2.00–2.02 Å
Fe ×1 at 0.0001 0.7491 0.2500; neighbours 6 O at 2.00–2.02 Å
Fe ×1 at 0.9980 0.7482 0.7481; neighbours 6 O at 2.00–2.02 Å
O ×1 at 0.9727 0.9998 0.2084; neighbours 2 Fe at 2.01 Å, 4 La at 2.43–3.11 Å
O ×1 at 0.0411 0.0003 0.7758; neighbours 2 Fe at 2.02 Å, 4 La at 2.42–3.10 Å
O ×1 at 0.5464 0.9861 0.2846; neighbours 2 Mn at 1.90–2.13 Å, 4 La at 2.38–3.18 Å
O ×1 at 0.4687 0.0141 0.6990; neighbours 2 Mn at 1.91–2.14 Å, 4 La at 2.37–3.18 Å
O ×1 at 0.0270 0.5002 0.2959; neighbours 2 Fe at 1.99 Å, 1 Sm at 2.43 Å, 3 La at 2.44–3.14 Å
O ×1 at 0.9471 0.4999 0.7139; neighbours 2 Fe at 2.00 Å, 1 Sm at 2.36 Å, 3 La at 2.56–3.21 Å
O ×1 at 0.4547 0.5138 0.2170; neighbours 2 Mn at 1.90–2.11 Å, 3 La at 2.37–3.05 Å, 1 Sm at 3.13 Å
O ×1 at 0.5259 0.4857 0.8021; neighbours 2 Mn at 1.90–2.12 Å, 3 La at 2.36–3.14 Å, 1 Sm at 3.24 Å
O ×1 at 0.7485 0.2908 0.2133; neighbours 1 Mn at 1.96 Å, 1 Fe at 2.00 Å, 3 La at 2.44–3.38 Å, 1 Sm at 2.59 Å
O ×1 at 0.7452 0.2083 0.7888; neighbours 1 Mn at 1.95 Å, 1 Fe at 2.01 Å, 3 La at 2.44–2.75 Å
O ×1 at 0.2539 0.2148 0.2908; neighbours 1 Mn at 1.97 Å, 1 Fe at 2.01 Å, 4 La at 2.44–3.35 Å
O ×1 at 0.2524 0.2904 0.7133; neighbours 1 Mn at 1.96 Å, 1 Fe at 2.02 Å, 4 La at 2.46–3.34 Å
O ×1 at 0.7477 0.7051 0.2185; neighbours 1 Mn at 1.96 Å, 1 Fe at 2.00 Å, 3 La at 2.44–3.32 Å, 1 Sm at 2.56 Å
O ×1 at 0.7461 0.7913 0.7892; neighbours 1 Mn at 1.94 Å, 1 Fe at 2.01 Å, 3 La at 2.42–2.79 Å
O ×1 at 0.2536 0.7896 0.2855; neighbours 1 Mn at 1.96 Å, 1 Fe at 2.00 Å, 4 La at 2.44–3.30 Å
O ×1 at 0.2532 0.7112 0.7125; neighbours 1 Mn at 1.96 Å, 1 Fe at 2.02 Å, 4 La at 2.43–3.30 Å
O ×1 at 0.9616 0.2140 0.4994; neighbours 2 Fe at 2.00–2.01 Å, 3 La at 2.44–3.32 Å, 1 Sm at 2.71 Å
O ×1 at 0.0350 0.2891 0.9989; neighbours 2 Fe at 2.01 Å, 4 La at 2.44–3.30 Å
O ×1 at 0.5452 0.3012 0.4864; neighbours 2 Mn at 1.91–2.14 Å, 1 Sm at 2.34 Å, 3 La at 2.60–3.41 Å
O ×1 at 0.4639 0.2057 0.0161; neighbours 2 Mn at 1.91–2.15 Å, 4 La at 2.40–3.30 Å
O ×1 at 0.9633 0.7858 0.4996; neighbours 2 Fe at 2.00 Å, 3 La at 2.44–3.31 Å, 1 Sm at 2.70 Å
O ×1 at 0.0334 0.7106 0.9985; neighbours 2 Fe at 2.01 Å, 4 La at 2.44–3.30 Å
O ×1 at 0.5460 0.6997 0.5149; neighbours 2 Mn at 1.92–2.14 Å, 1 Sm at 2.36 Å, 2 La at 2.61–2.76 Å
O ×1 at 0.4634 0.7929 0.9863; neighbours 2 Mn at 1.92–2.14 Å, 4 La at 2.42–3.31 Å
Volume 478.5 Å³ per formula unit, formation energy -2.914 eV/atom

---

SrSb4S7O6
Space group Pc (No. 7), 72 atoms in the conventional cell
Cell: a = 8.801 Å, b = 7.080 Å, c = 25.686 Å, β = 96.60 °
Sr ×2 at 0.6252 0.3836 0.7592; neighbours 9 O at 2.50–3.18 Å, 2 S at 3.27 Å
Sr ×2 at 0.4311 0.1199 0.2410; neighbours 8 O at 2.49–3.05 Å, 2 S at 3.08–3.40 Å
Sb ×2 at 0.4529 0.6716 0.8790; neighbours 1 O at 1.87 Å, 2 S at 2.50–2.68 Å
Sb ×2 at 0.5392 0.8096 0.1188; neighbours 1 O at 1.88 Å, 2 S at 2.48–2.59 Å
Sb ×2 at 0.3426 0.1935 0.9027; neighbours 3 S at 2.41–2.51 Å
Sb ×2 at 0.6081 0.2834 0.0754; neighbours 3 S at 2.42–2.47 Å
Sb ×2 at 0.7314 0.0895 0.9570; neighbours 4 S at 2.45–2.92 Å
Sb ×2 at 0.2335 0.4713 0.0585; neighbours 5 S at 2.32–2.63 Å
Sb ×2 at 0.8419 0.5855 0.9863; neighbours 3 S at 2.42–2.57 Å
Sb ×2 at 0.1146 0.9817 0.0169; neighbours 4 S at 2.47–2.86 Å
S ×2 at 0.6084 0.2662 0.8817; neighbours 2 Sb at 2.45–2.51 Å, 1 Sr at 3.27 Å
S ×2 at 0.3703 0.2144 0.1105; neighbours 2 Sb at 2.42–2.49 Å, 1 Sr at 3.40 Å
S ×2 at 0.7404 0.7892 0.9072; neighbours 3 Sb at 2.49–2.68 Å
S ×2 at 0.2517 0.7267 0.1157; neighbours 2 Sb at 2.32–2.59 Å
S ×2 at 0.8668 0.8457 0.0479; neighbours 2 Sb at 2.42–2.59 Å
S ×2 at 0.1125 0.6330 0.9714; neighbours 3 Sb at 2.48–2.73 Å
S ×2 at 0.0021 0.1349 0.9352; neighbours 2 Sb at 2.47–2.53 Å
S ×2 at 0.0037 0.3070 0.0669; neighbours 2 Sb at 2.36–2.86 Å
S ×2 at 0.2821 0.9331 0.8427; neighbours 2 Sb at 2.42–2.50 Å, 1 Sr at 3.08 Å
S ×2 at 0.6971 0.5235 0.1390; neighbours 2 Sb at 2.42–2.48 Å, 1 Sr at 3.29 Å
S ×2 at 0.4205 0.9944 0.9769; neighbours 2 Sb at 2.41–2.92 Å
S ×2 at 0.4606 0.4945 0.0118; neighbours 2 Sb at 2.45–2.47 Å
S ×2 at 0.0107 0.2971 0.7970; neighbours 2 O at 1.43 Å
S ×2 at 0.0084 0.2015 0.1926; neighbours 2 O at 1.43 Å
O ×2 at 0.3721 0.5167 0.7144; neighbours 1 O at 1.34 Å, 2 Sr at 2.57–2.70 Å
O ×2 at 0.6865 0.9998 0.2905; neighbours 1 O at 1.34 Å, 2 Sr at 2.60–2.86 Å
O ×2 at 0.9033 0.4157 0.8201; neighbours 1 S at 1.44 Å, 1 Sr at 2.76 Å
O ×2 at 0.1444 0.0861 0.1955; neighbours 1 S at 1.44 Å, 1 Sr at 2.67 Å
O ×2 at 0.9537 0.2095 0.7483; neighbours 1 S at 1.43 Å, 1 Sr at 3.18 Å
O ×2 at 0.0186 0.3690 0.2239; neighbours 1 S at 1.43 Å
O ×2 at 0.7759 0.1303 0.2718; neighbours 2 O at 1.34–1.36 Å, 1 Sr at 3.05 Å
O ×2 at 0.2797 0.4040 0.7387; neighbours 2 O at 1.34 Å, 1 Sr at 3.03 Å
O ×2 at 0.5535 0.1252 0.6902; neighbours 1 Sb at 1.88 Å, 2 Sr at 2.49–2.57 Å
O ×2 at 0.5013 0.3742 0.3110; neighbours 1 Sb at 1.87 Å, 2 Sr at 2.50–2.57 Å
O ×2 at 0.3537 0.2632 0.7670; neighbours 1 O at 1.35 Å, 2 Sr at 2.57–2.89 Å
O ×2 at 0.6991 0.2532 0.2373; neighbours 1 O at 1.36 Å, 2 Sr at 2.55–2.73 Å
Volume 397.5 Å³ per formula unit, formation energy -0.663 eV/atom

---

LuCu6Al6
Space group Immm (No. 71), 26 atoms in the conventional cell
Cell: a = 5.023 Å, b = 8.511 Å, c = 8.647 Å
Lu ×2 at 0.0000 0.5000 0.0000; neighbours 8 Al at 2.94–3.04 Å, 12 Cu at 3.18–3.28 Å
Al ×4 at 0.0000 0.5000 0.6524; neighbours 6 Cu at 2.61–2.65 Å, 3 Al at 2.64–2.83 Å, 1 Lu at 3.01 Å
Al ×4 at 0.5000 0.3456 0.5000; neighbours 3 Al at 2.63–2.92 Å, 6 Cu at 2.63–2.70 Å, 1 Lu at 2.94 Å
Al ×4 at 0.5000 0.5000 0.1979; neighbours 6 Cu at 2.51–2.60 Å, 4 Al at 2.83–2.92 Å, 2 Lu at 3.04 Å
Cu ×8 at 0.7500 0.2500 0.7500; neighbours 4 Cu at 2.51 Å, 6 Al at 2.51–2.63 Å, 2 Lu at 3.28 Å
Cu ×4 at 0.0000 0.7701 0.5000; neighbours 4 Cu at 2.51 Å, 6 Al at 2.60–2.70 Å, 2 Lu at 3.18 Å
Volume 184.8 Å³ per formula unit, formation energy -0.350 eV/atom

---

Lu2TcCd
Space group Fm-3m (No. 225), 16 atoms in the conventional cell
Cell: a = 6.931 Å
Lu ×8 at 0.2500 0.7500 0.7500; neighbours 4 Tc at 3.00 Å, 4 Cd at 3.00 Å, 6 Lu at 3.47 Å
Cd ×4 at 0.0000 0.0000 0.5000; neighbours 8 Lu at 3.00 Å, 6 Tc at 3.47 Å
Tc ×4 at 0.5000 0.0000 0.5000; neighbours 8 Lu at 3.00 Å, 6 Cd at 3.47 Å
Volume 83.2 Å³ per formula unit, formation energy -0.135 eV/atom

---

Li2Fe2Si4O11
Space group P-1 (No. 2), 38 atoms in the conventional cell
Cell: a = 6.951 Å, b = 7.389 Å, c = 8.638 Å, α = 99.67 °, β = 101.15 °, γ = 104.15 °
Li ×2 at 0.3937 0.2052 0.8031; neighbours 4 O at 1.99–2.19 Å
Li ×2 at 0.8658 0.2527 0.8451; neighbours 5 O at 1.93–2.36 Å
Fe ×2 at 0.1184 0.3773 0.6099; neighbours 6 O at 1.99–2.24 Å
Fe ×2 at 0.6265 0.3842 0.6030; neighbours 6 O at 2.02–2.35 Å
Si ×2 at 0.7594 0.6110 0.9675; neighbours 4 O at 1.58–1.66 Å
Si ×2 at 0.0398 0.7750 0.7681; neighbours 4 O at 1.60–1.63 Å
Si ×2 at 0.4763 0.7778 0.7725; neighbours 4 O at 1.61–1.63 Å
Si ×2 at 0.2349 0.0246 0.4040; neighbours 4 O at 1.60–1.66 Å
O ×2 at 0.1862 0.3791 0.8444; neighbours 1 Si at 1.58 Å, 1 Fe at 1.99 Å, 2 Li at 2.19 Å
O ×2 at 0.6017 0.7426 0.9388; neighbours 2 Si at 1.63–1.64 Å, 1 Li at 2.19 Å
O ×2 at 0.6761 0.4044 0.8449; neighbours 1 Si at 1.60 Å, 2 Li at 1.93–2.07 Å, 1 Fe at 2.02 Å
O ×2 at 0.9753 0.7346 0.9338; neighbours 2 Si at 1.63–1.66 Å, 1 Li at 1.99 Å
O ×2 at 0.2869 0.8472 0.8167; neighbours 2 Si at 1.61 Å
O ×2 at 0.6103 0.9612 0.7209; neighbours 2 Si at 1.63–1.66 Å, 1 Li at 2.36 Å
O ×2 at 0.3212 0.1910 0.5655; neighbours 1 Si at 1.60 Å, 1 Li at 1.99 Å, 2 Fe at 2.18–2.24 Å
O ×2 at 0.4179 0.5892 0.6296; neighbours 1 Si at 1.61 Å, 3 Fe at 2.02–2.35 Å
O ×2 at 0.8172 0.1961 0.5873; neighbours 1 Si at 1.60 Å, 1 Li at 2.14 Å, 2 Fe at 2.14 Å
O ×2 at 0.9714 0.9524 0.7122; neighbours 2 Si at 1.61–1.65 Å
O ×2 at 0.9374 0.5856 0.6262; neighbours 1 Si at 1.60 Å, 3 Fe at 2.08–2.25 Å
Volume 205.6 Å³ per formula unit, formation energy -2.721 eV/atom

---

Ni6P7O24
Space group P2_1 (No. 4), 74 atoms in the conventional cell
Cell: a = 5.190 Å, b = 26.152 Å, c = 6.224 Å, β = 107.02 °
Ni ×2 at 0.7870 0.9036 0.4029; neighbours 5 O at 2.00–2.06 Å
Ni ×2 at 0.8281 0.1846 0.2235; neighbours 6 O at 1.96–2.36 Å
Ni ×2 at 0.2528 0.5542 0.1992; neighbours 5 O at 1.96–2.02 Å
Ni ×2 at 0.1943 0.9470 0.1862; neighbours 5 O at 1.94–2.06 Å
Ni ×2 at 0.1513 0.0997 0.5846; neighbours 6 O at 1.99–2.17 Å
Ni ×2 at 0.8676 0.3147 0.2357; neighbours 6 O at 1.89–2.15 Å
P ×2 at 0.2711 0.1079 0.1217; neighbours 4 O at 1.48–1.59 Å
P ×2 at 0.3279 0.3914 0.1365; neighbours 4 O at 1.49–1.58 Å
P ×2 at 0.7018 0.1695 0.6922; neighbours 4 O at 1.49–1.62 Å
P ×2 at 0.7164 0.4744 0.3029; neighbours 4 O at 1.50–1.60 Å
P ×2 at 0.4148 0.2521 0.4030; neighbours 4 O at 1.50–1.57 Å
P ×2 at 0.2606 0.8298 0.2942; neighbours 4 O at 1.51–1.58 Å
P ×2 at 0.3361 0.5251 0.7109; neighbours 4 O at 1.50–1.58 Å
O ×2 at 0.8839 0.7563 0.7069; neighbours 1 P at 1.50 Å, 2 Ni at 1.96–2.36 Å
O ×2 at 0.3954 0.7531 0.7395; neighbours 1 P at 1.51 Å, 2 Ni at 2.15–2.18 Å
O ×2 at 0.4342 0.4452 0.2399; neighbours 2 P at 1.58–1.60 Å
O ×2 at 0.5516 0.1196 0.7003; neighbours 1 P at 1.53 Å, 2 Ni at 1.99–2.06 Å
O ×2 at 0.0932 0.0948 0.8860; neighbours 1 P at 1.53 Å, 2 Ni at 1.99–2.02 Å
O ×2 at 0.1019 0.6659 0.4481; neighbours 1 P at 1.53 Å, 2 Ni at 2.03–2.15 Å
O ×2 at 0.1660 0.5493 0.4930; neighbours 1 P at 1.52 Å, 2 Ni at 2.01–2.05 Å
O ×2 at 0.0956 0.1241 0.2676; neighbours 1 P at 1.52 Å, 2 Ni at 2.01–2.07 Å
O ×2 at 0.4255 0.4711 0.6731; neighbours 1 P at 1.53 Å, 2 Ni at 2.01–2.06 Å
O ×2 at 0.0709 0.8295 0.4435; neighbours 1 P at 1.54 Å, 1 Ni at 1.97 Å
O ×2 at 0.7968 0.0278 0.1055; neighbours 1 P at 1.50 Å, 1 Ni at 1.96 Å
O ×2 at 0.4966 0.1429 0.1280; neighbours 1 P at 1.48 Å, 1 Ni at 1.98 Å
O ×2 at 0.4876 0.2953 0.5854; neighbours 2 P at 1.57–1.58 Å
O ×2 at 0.4378 0.8579 0.8601; neighbours 1 P at 1.49 Å, 1 Ni at 1.89 Å
O ×2 at 0.5512 0.7022 0.4589; neighbours 2 P at 1.55–1.62 Å
O ×2 at 0.1183 0.8074 0.0669; neighbours 1 P at 1.51 Å, 1 Ni at 1.92 Å
O ×2 at 0.3958 0.8809 0.2879; neighbours 1 P at 1.51 Å, 2 Ni at 2.03 Å
O ×2 at 0.1522 0.9689 0.8799; neighbours 1 P at 1.50 Å, 1 Ni at 1.94 Å
O ×2 at 0.8872 0.4495 0.5204; neighbours 1 P at 1.53 Å, 2 Ni at 1.99–2.01 Å
O ×2 at 0.1822 0.6963 0.0905; neighbours 1 P at 1.49 Å, 1 Ni at 1.96 Å
O ×2 at 0.8418 0.8729 0.7151; neighbours 1 P at 1.53 Å, 2 Ni at 2.04–2.10 Å
O ×2 at 0.3824 0.0534 0.2207; neighbours 2 P at 1.58 Å
O ×2 at 0.6300 0.5283 0.3388; neighbours 1 P at 1.51 Å, 2 Ni at 2.01–2.17 Å
O ×2 at 0.1516 0.4034 0.8999; neighbours 1 P at 1.52 Å, 2 Ni at 2.00–2.06 Å
Volume 403.9 Å³ per formula unit, formation energy -2.093 eV/atom

* * *

Mg6EGa in Amm2 (No. 38): E = V, Mn, Fe, Co, Ni and Cu (±0.05 eV per atom)

compound: Mg6VGa, Mg6MnGa, Mg6FeGa, Mg6CoGa, Mg6NiGa, Mg6CuGa
a (Å): 4.874, 4.932, 4.843, 4.790, 4.788, 4.914
b (Å): 6.175, 6.190, 6.125, 6.091, 6.088, 6.112
c (Å): 10.695, 10.692, 10.521, 10.419, 10.399, 10.481
volume per formula unit (Å³): 161.0, 163.2, 156.1, 152.0, 151.6, 157.4
energy of formation (eV per formula unit): 0.81, 0.15, 0.79, 0.54, −0.03, 0.04

* * *

Relaxed crystal structure

Mg2Ga
Space group Cmcm (No. 63), 12 atoms in the conventional cell
Cell: a = 3.146 Å, b = 15.392 Å, c = 4.996 Å
Mg ×4 at 0.0000 0.9026 0.2500; neighbours 6 Ga at 2.88–3.01 Å, 6 Mg at 3.13–3.22 Å
Mg ×4 at 0.5000 0.7197 0.2500; neighbours 2 Ga at 2.92 Å, 10 Mg at 3.10–3.22 Å
Ga ×4 at 0.0000 0.5596 0.2500; neighbours 8 Mg at 2.88–3.01 Å
Volume 60.5 Å³ per formula unit, formation energy -0.21 eV per formula unit